## Relaxed crystal structures (calculated, ±0.05 eV/atom)

MoP4
Space group C2/c (No. 15), 20 atoms in the conventional cell
Cell: a = 5.308 Å, b = 11.115 Å, c = 5.798 Å, β = 110.71 °
Mo ×4 at 0.0000 0.9413 0.7500; neighbours 6 P at 2.38–2.46 Å, 2 Mo at 3.18 Å
P ×8 at 0.2780 0.7784 0.6895; neighbours 3 P at 2.20–2.22 Å, 1 Mo at 2.44 Å
P ×8 at 0.7798 0.5951 0.6837; neighbours 2 P at 2.19–2.22 Å, 2 Mo at 2.38–2.46 Å
Volume 80.0 Å³ per formula unit, formation energy -0.391 eV/atom

Mo3P
Space group I-42m (No. 121), 32 atoms in the conventional cell
Cell: a = 9.782 Å, c = 4.808 Å
Mo ×8 at 0.7006 0.7006 0.7637; neighbours 4 P at 2.44–3.19 Å, 11 Mo at 2.77–3.19 Å
Mo ×8 at 0.8550 0.5000 0.5000; neighbours 4 P at 2.48 Å, 11 Mo at 2.78–3.19 Å
Mo ×8 at 0.4074 0.4074 0.2654; neighbours 2 P at 2.50 Å, 12 Mo at 2.56–3.13 Å
P ×8 at 0.2087 0.5000 0.0000; neighbours 10 Mo at 2.44–3.19 Å
Volume 57.5 Å³ per formula unit, formation energy -0.368 eV/atom
Same arrangement of atoms: W3P, Zr3Ir

MoRhP
Space group Pnma (No. 62), 12 atoms in the conventional cell
Cell: a = 5.924 Å, b = 3.899 Å, c = 6.969 Å
Mo ×4 at 0.0338 0.7500 0.8352; neighbours 5 P at 2.34–2.79 Å, 6 Rh at 2.83–2.90 Å, 4 Mo at 3.04–3.19 Å
P ×4 at 0.7500 0.7500 0.3835; neighbours 4 Rh at 2.27–2.44 Å, 5 Mo at 2.34–2.79 Å
Rh ×4 at 0.1383 0.7500 0.4283; neighbours 4 P at 2.27–2.44 Å, 2 Rh at 2.74 Å, 6 Mo at 2.83–2.90 Å
Volume 40.2 Å³ per formula unit, formation energy -0.641 eV/atom

MoRuP
Space group P-62m (No. 189), 9 atoms in the conventional cell
Cell: a = 6.029 Å, c = 3.839 Å
Mo ×3 at 0.0000 0.4065 0.0000; neighbours 5 P at 2.45–2.65 Å, 6 Ru at 2.78–2.88 Å, 6 Mo at 3.17–3.84 Å
P ×2 at 0.3333 0.6667 0.5000; neighbours 3 Ru at 2.26 Å, 6 Mo at 2.65 Å
P ×1 at 0.0000 0.0000 0.0000; neighbours 3 Mo at 2.45 Å, 6 Ru at 2.48 Å
Ru ×3 at 0.0000 0.7400 0.5000; neighbours 4 P at 2.26–2.48 Å, 2 Ru at 2.72 Å, 6 Mo at 2.78–2.88 Å
Volume 40.3 Å³ per formula unit, formation energy -0.515 eV/atom
Same arrangement of atoms: LiGdGe, GdAgSi, LiYSi, MgYTl